CaVP2O7 polymorphs (computed, machine-learned potential, ±1.7 kcal/mol)

A) P2_1/c, 129.4 Å³ per formula unit, energy above the lowest 6.0 kcal/mol; a = 7.331 Å, b = 8.714 Å, c = 9.067 Å, β = 116.6 °
   Ca: 7 O at 2.28–2.94 Å
   V: 6 O at 2.11–2.18 Å
   P: 4 O at 1.51–1.60 Å
   O: 1 to 2 P at 1.51–1.60 Å, 0 to 2 Ca at 2.28–2.94 Å, 0 to 2 V at 2.11–2.18 Å
B) P-1, 126.0 Å³ per formula unit, energy above the lowest 0.0 kcal/mol; a = 6.463 Å, b = 6.553 Å, c = 6.557 Å, α = 66.1 °, β = 83.0 °, γ = 87.4 °
   Ca: 8 O at 2.30–3.08 Å
   V: 6 O at 2.14–2.19 Å
   P: 4 O at 1.49–1.61 Å
   O: 1 to 2 P at 1.49–1.61 Å, 0 to 2 V at 2.14–2.19 Å, 0 to 2 Ca at 2.30–3.08 Å


CaVSi2O6 polymorphs (±6 kJ/mol)

a) Pbca, 117.2 Å³ per formula unit, relative energy 95.6 kJ/mol
   Ca: 6 O at 2.20–2.39 Å
   V: 6 O at 2.08–2.42 Å
   Si: 4 O at 1.57–1.70 Å
   O: 1 to 2 Si at 1.57–1.70 Å, 1 V at 2.08–2.42 Å, 0 to 2 Ca at 2.20–2.39 Å

b) C2/c, 111.5 Å³ per formula unit, relative energy 0.0 kJ/mol
   Ca: 8 O at 2.32–2.68 Å
   V: 6 O at 2.10–2.14 Å
   Si: 4 O at 1.58–1.68 Å
   O: 1 to 2 Si at 1.58–1.68 Å, 1 to 2 Ca at 2.32–2.68 Å, 0 to 2 V at 2.10–2.14 Å


CaVSi4O15 polymorphs (±3 kcal/mol)

a) Pna2_1, 321.5 Å³ per formula unit, relative energy 0.0 kcal/mol
   Ca: 9 O at 2.35–2.78 Å
   V: 6 O at 1.58–2.24 Å
   Si: 4 O at 1.61–1.63 Å
   O: 0 to 2 Si at 1.61–1.63 Å, 0 to 1 V at 1.58–2.24 Å, 0 to 2 Ca at 2.35–2.78 Å, 0 to 2 O at 1.27 Å
b) Cc, 300.1 Å³ per formula unit, relative energy 18.5 kcal/mol
   Ca: 8 O at 2.34–2.89 Å
   V: 5 O at 1.57–1.90 Å
   Si: 4 O at 1.59–1.63 Å
   O: 0 to 2 Si at 1.59–1.63 Å, 0 to 1 V at 1.57–1.90 Å, 0 to 1 Ca at 2.34–2.89 Å, 0 to 2 O at 1.30–1.34 Å


CaW2O5 polymorphs (±1.2 kcal/mol)

1) P2/c, 106.6 Å³ per formula unit, relative energy 31.4 kcal/mol
   Ca: 8 O at 2.39–2.54 Å
   W: 5 O at 1.80–2.16 Å, 1 W at 2.45 Å
   O: 2 W at 2.01 Å, 2 Ca at 2.39 Å
   O: 3 W at 1.99–2.16 Å, 1 Ca at 2.52 Å
   O: 1 W at 1.80 Å, 2 Ca at 2.40–2.54 Å

2) Pmma, 92.1 Å³ per formula unit, relative energy 0.0 kcal/mol
   Ca: 12 O at 2.54–3.10 Å
   W: 6 O at 1.94–2.11 Å, 1 W at 2.50 Å
   O: 2 W at 1.98 Å, 4 Ca at 2.54–3.10 Å
   O: 3 W at 2.04–2.11 Å, 2 Ca at 2.66 Å
   O: 2 W at 1.94 Å, 2 Ca at 2.66–2.84 Å


CaW4O8 polymorphs (±2 kcal/mol)

1) I4/m, 139.4 Å³ per formula unit, relative energy 0.0 kcal/mol; a = 9.845 Å, c = 2.877 Å
   Ca: 8 O at 2.47 Å
   W: 6 O at 2.02–2.12 Å, 4 W at 2.56–2.88 Å
   O: 3 W at 2.02–2.12 Å, 0 to 2 Ca at 2.47 Å

2) P1, 167.4 Å³ per formula unit, relative energy 18.0 kcal/mol; a = 5.716 Å, b = 5.724 Å, c = 6.700 Å, α = 65.8 °, β = 65.6 °, γ = 60.3 °
   Ca: 6 O at 2.37–2.41 Å
   W: 6 O at 2.03–2.13 Å, 3 to 4 W at 2.50–2.90 Å
   O: 3 W at 2.03–2.13 Å, 0 to 1 Ca at 2.37–2.41 Å


CaWO2 polymorphs (±0.6 kcal/mol)

a) C2/m, 59.7 Å³ per formula unit, relative energy 51.0 kcal/mol
   Ca: 4 to 5 O at 2.29–2.45 Å
   W: 4 to 6 O at 2.07–2.15 Å, 0 to 2 W at 2.59 Å
   O: 2 to 3 W at 2.07–2.15 Å, 2 to 3 Ca at 2.29–2.45 Å

b) C2/m, 61.6 Å³ per formula unit, relative energy 48.9 kcal/mol
   Ca: 3 to 5 O at 2.22–2.39 Å
   W: 4 to 6 O at 2.04–2.16 Å, 0 to 2 W at 2.62 Å
   O: 2 to 3 W at 2.04–2.16 Å, 1 to 3 Ca at 2.22–2.39 Å

c) P2_1/m, 51.1 Å³ per formula unit, relative energy 3.6 kcal/mol
   Ca: 6 to 7 O at 2.24–2.43 Å
   W: 4 O at 1.98–2.23 Å, 3 W at 2.56–2.66 Å
   O: 1 to 3 W at 1.98–2.23 Å, 3 to 4 Ca at 2.24–2.43 Å

d) P1, 50.1 Å³ per formula unit, relative energy 0.0 kcal/mol
   Ca: 7 O at 2.28–2.58 Å
   W: 4 O at 2.03–2.54 Å, 4 W at 2.60–2.83 Å
   O: 1 to 3 W at 2.03–2.54 Å, 3 to 4 Ca at 2.28–2.58 Å

e) I-4m2, 52.9 Å³ per formula unit, relative energy 30.5 kcal/mol
   Ca: 6 O at 2.30–2.43 Å
   W: 4 O at 2.12 Å, 3 W at 2.59–2.71 Å
   O: 2 W at 2.12 Å, 3 Ca at 2.30–2.43 Å